# Crystal structures (calculated, ±5 kJ/mol per atom)

TaNi3
Space group Pmmn (No. 59), 8 atoms in the conventional cell, origin choice 2
Cell: a = 4.219 Å, b = 5.087 Å, c = 4.518 Å
Ta ×2 at 0.2500 0.2500 0.3493; neighbours 12 Ni at 2.55–2.62 Å, 6 Ta at 3.57–4.22 Å
Ni ×2 at 0.7500 0.2500 0.6800; neighbours 8 Ni at 2.51–2.68 Å, 4 Ta at 2.55–2.58 Å
Ni ×4 at 0.2500 0.4997 0.8417; neighbours 8 Ni at 2.51–2.68 Å, 4 Ta at 2.56–2.62 Å
Volume 48.5 Å³ per formula unit, formation energy -140 kJ/mol

---

Ta2Ni3Te5
Space group Pnma (No. 62), 40 atoms in the conventional cell
Cell: a = 13.797 Å, b = 3.693 Å, c = 17.668 Å
Ta ×4 at 0.7427 0.2500 0.9117; neighbours 5 Ni at 2.63–2.91 Å, 6 Te at 2.75–3.70 Å, 2 Ta at 3.69 Å
Ta ×4 at 0.7403 0.2500 0.1666; neighbours 5 Ni at 2.64–2.92 Å, 6 Te at 2.75–3.69 Å, 2 Ta at 3.69 Å
Ni ×4 at 0.6988 0.2500 0.7669; neighbours 2 Ni at 2.49 Å, 4 Te at 2.55–2.70 Å, 3 Ta at 2.63–2.69 Å
Ni ×4 at 0.7450 0.2500 0.5389; neighbours 4 Te at 2.53–2.55 Å, 4 Ta at 2.91 Å
Ni ×4 at 0.6947 0.2500 0.3115; neighbours 2 Ni at 2.49 Å, 4 Te at 2.55–2.71 Å, 3 Ta at 2.64–2.70 Å
Te ×4 at 0.1113 0.2500 0.0598; neighbours 2 Ni at 2.54 Å, 2 Ta at 2.78 Å
Te ×4 at 0.6270 0.2500 0.0384; neighbours 2 Ni at 2.55 Å, 2 Ta at 2.75 Å
Te ×4 at 0.8876 0.2500 0.3409; neighbours 3 Ni at 2.56–2.71 Å, 3 Ta at 2.86–3.69 Å
Te ×4 at 0.8905 0.2500 0.7367; neighbours 3 Ni at 2.56–2.70 Å, 3 Ta at 2.86–3.70 Å
Te ×4 at 0.6137 0.2500 0.6391; neighbours 2 Ni at 2.53 Å, 2 Ta at 2.78 Å
Volume 225.1 Å³ per formula unit, formation energy -444 kJ/mol

---

TaNi2Te2
Space group Pnma (No. 62), 20 atoms in the conventional cell
Cell: a = 6.438 Å, b = 3.577 Å, c = 17.051 Å
Ta ×4 at 0.9051 0.2500 0.7230; neighbours 8 Ni at 2.70–2.75 Å, 5 Te at 2.86–3.80 Å, 4 Ta at 3.35–3.58 Å
Ni ×4 at 0.2884 0.2500 0.1825; neighbours 2 Ni at 2.39–2.50 Å, 3 Te at 2.51–2.55 Å, 4 Ta at 2.71–2.75 Å
Ni ×4 at 0.8999 0.2500 0.1838; neighbours 2 Ni at 2.39–2.50 Å, 3 Te at 2.51–2.55 Å, 4 Ta at 2.70–2.74 Å
Te ×4 at 0.5952 0.2500 0.0921; neighbours 2 Ni at 2.51 Å, 2 Ta at 2.86 Å
Te ×4 at 0.5922 0.7500 0.3939; neighbours 4 Ni at 2.55 Å, 3 Ta at 2.91–3.80 Å
Volume 98.2 Å³ per formula unit, formation energy -208 kJ/mol

---

Ta4NiTe4
Space group Pbam (No. 55), 36 atoms in the conventional cell
Cell: a = 10.458 Å, b = 18.165 Å, c = 4.737 Å
Ta ×4 at 0.0674 0.8788 0.0000; neighbours 2 Ni at 2.60 Å, 4 Te at 2.83–2.88 Å, 6 Ta at 2.95–3.30 Å
Ta ×4 at 0.2128 0.0376 0.0000; neighbours 2 Ni at 2.61 Å, 4 Te at 2.83–2.88 Å, 6 Ta at 2.96–3.30 Å
Ta ×4 at 0.1971 0.9403 0.5000; neighbours 2 Ni at 2.61 Å, 4 Te at 2.84–2.89 Å, 6 Ta at 2.95–3.28 Å
Ta ×4 at 0.8971 0.8875 0.5000; neighbours 2 Ni at 2.60 Å, 4 Te at 2.83–2.87 Å, 6 Ta at 2.96–3.28 Å
Ni ×4 at 0.0000 0.0000 0.7500; neighbours 2 Ni at 2.37 Å, 8 Ta at 2.60–2.61 Å
Te ×4 at 0.3617 0.0658 0.5000; neighbours 4 Ta at 2.84–2.88 Å
Te ×4 at 0.8267 0.8081 0.0000; neighbours 4 Ta at 2.83–2.87 Å
Te ×4 at 0.3379 0.8986 0.0000; neighbours 4 Ta at 2.84–2.89 Å
Te ×4 at 0.1108 0.7920 0.5000; neighbours 4 Ta at 2.83–2.88 Å
Volume 225.0 Å³ per formula unit, formation energy -354 kJ/mol

---

TaNiTe5
Space group Cmcm (No. 63), 28 atoms in the conventional cell
Cell: a = 3.651 Å, b = 13.288 Å, c = 15.065 Å
Ta ×4 at 0.5000 0.0102 0.7500; neighbours 8 Te at 2.81–2.93 Å, 2 Ta at 3.65 Å
Ni ×4 at 0.0000 0.0000 0.0000; neighbours 6 Te at 2.56 Å
Te ×8 at 0.0000 0.3938 0.0753; neighbours 2 Ni at 2.57 Å, 1 Ta at 2.93 Å
Te ×8 at 0.0000 0.1020 0.1442; neighbours 1 Ni at 2.56 Å, 2 Ta at 2.84 Å, 1 Te at 3.19 Å
Te ×4 at 0.0000 0.1709 0.7500; neighbours 2 Ta at 2.81 Å
Volume 182.7 Å³ per formula unit, formation energy -234 kJ/mol

---

Tb3Ni2
Space group C2/m (No. 12), 20 atoms in the conventional cell
Cell: a = 13.366 Å, b = 3.656 Å, c = 9.546 Å, β = 106.92 °
Tb ×4 at 0.3675 0.5000 0.5006; neighbours 7 Ni at 2.83–3.11 Å, 10 Tb at 3.51–4.31 Å
Tb ×4 at 0.0978 0.5000 0.1733; neighbours 3 Ni at 2.76–2.82 Å, 11 Tb at 3.52–4.03 Å
Tb ×4 at 0.3563 0.5000 0.1290; neighbours 5 Ni at 2.82–3.68 Å, 11 Tb at 3.51–4.31 Å
Ni ×4 at 0.4651 0.0000 0.3557; neighbours 2 Ni at 2.64 Å, 7 Tb at 2.82–2.91 Å
Ni ×4 at 0.2579 0.0000 0.2709; neighbours 1 Ni at 2.65 Å, 8 Tb at 2.76–3.68 Å
Volume 111.6 Å³ per formula unit, formation energy -161 kJ/mol

---

TbNi
Space group Pnma (No. 62), 24 atoms in the conventional cell
Cell: a = 20.900 Å, b = 4.205 Å, c = 5.445 Å
Tb ×4 at 0.1065 0.7500 0.6324; neighbours 7 Ni at 2.86–2.95 Å, 10 Tb at 3.55–4.21 Å
Tb ×4 at 0.2733 0.7500 0.4042; neighbours 7 Ni at 2.87–2.94 Å, 10 Tb at 3.58–4.21 Å
Tb ×4 at 0.9398 0.7500 0.8626; neighbours 7 Ni at 2.85–2.94 Å, 10 Tb at 3.55–4.21 Å
Ni ×4 at 0.8454 0.2500 0.8589; neighbours 2 Ni at 2.57 Å, 7 Tb at 2.86–2.95 Å
Ni ×4 at 0.9878 0.7500 0.3711; neighbours 2 Ni at 2.58 Å, 7 Tb at 2.86–2.94 Å
Ni ×4 at 0.8213 0.7500 0.6026; neighbours 2 Ni at 2.57 Å, 7 Tb at 2.85–2.94 Å
Volume 39.9 Å³ per formula unit, formation energy -78 kJ/mol

---

Tb2Ni7
Space group R-3m (No. 166), 54 atoms in the conventional cell
Cell: a = 4.923 Å, c = 36.077 Å
Tb ×6 at 0.0000 0.0000 0.9494; neighbours 18 Ni at 2.85–3.26 Å, 2 Tb at 3.48–3.65 Å
Tb ×6 at 0.0000 0.0000 0.8530; neighbours 12 Ni at 2.81–3.11 Å, 4 Tb at 3.18–3.48 Å
Ni ×18 at 0.4996 0.5004 0.8903; neighbours 7 Ni at 2.43–2.50 Å, 5 Tb at 2.81–3.26 Å
Ni ×9 at 0.5000 0.0000 0.0000; neighbours 8 Ni at 2.44–2.46 Å, 4 Tb at 3.06 Å
Ni ×6 at 0.0000 0.0000 0.7217; neighbours 9 Ni at 2.43–2.84 Å, 3 Tb at 2.85 Å
Ni ×6 at 0.6667 0.3333 0.9451; neighbours 9 Ni at 2.44–2.84 Å, 3 Tb at 2.85 Å
Ni ×3 at 0.6667 0.3333 0.8333; neighbours 6 Ni at 2.50 Å, 6 Tb at 2.93 Å
Volume 126.2 Å³ per formula unit, formation energy -321 kJ/mol
Same arrangement of atoms: Tb2Co7, Nd2Ir7, Ho2Co7, La2Rh7


# Crystal structures (±0.05 eV/atom)

### Tb3Ni
Space group Pnma (No. 62), 16 atoms in the conventional cell
Cell: a = 6.897 Å, b = 9.562 Å, c = 6.247 Å
Tb ×4 at 0.5339 0.2500 0.6420; neighbours 3 Ni at 2.75–3.78 Å, 12 Tb at 3.54–3.90 Å
Tb ×8 at 0.3212 0.5648 0.8253; neighbours 3 Ni at 2.77–3.38 Å, 11 Tb at 3.50–3.90 Å
Ni ×4 at 0.3879 0.2500 0.0594; neighbours 9 Tb at 2.75–3.78 Å
Volume 103.0 Å³ per formula unit, formation energy −0.220 eV/atom

---

### TbNi2
Space group Fd-3m (No. 227), 24 atoms in the conventional cell, origin choice 2
Cell: a = 7.157 Å
Tb ×8 at 0.6250 0.1250 0.1250; neighbours 12 Ni at 2.97 Å, 4 Tb at 3.10 Å
Ni ×16 at 0.5000 0.0000 0.5000; neighbours 6 Ni at 2.53 Å, 6 Tb at 2.97 Å
Volume 45.8 Å³ per formula unit, formation energy −0.424 eV/atom

---

### TbNi3
Space group R-3m (No. 166), 36 atoms in the conventional cell
Cell: a = 4.947 Å, c = 24.303 Å
Tb ×6 at 0.0000 0.0000 0.8612; neighbours 12 Ni at 2.83–3.09 Å, 4 Tb at 3.16–3.37 Å
Tb ×3 at 0.0000 0.0000 0.0000; neighbours 18 Ni at 2.86–3.17 Å, 2 Tb at 3.37 Å
Ni ×18 at 0.0008 0.5004 0.9181; neighbours 7 Ni at 2.44–2.51 Å, 5 Tb at 2.83–3.17 Å
Ni ×6 at 0.0000 0.0000 0.6670; neighbours 9 Ni at 2.44–2.86 Å, 3 Tb at 2.86 Å
Ni ×3 at 0.6667 0.3333 0.8333; neighbours 6 Ni at 2.51 Å, 6 Tb at 2.94 Å
Volume 57.2 Å³ per formula unit, formation energy −0.395 eV/atom

---

### TbYNi2
Space group Pmc2_1 (No. 26), 8 atoms in the conventional cell
Cell: a = 4.173 Å, b = 5.458 Å, c = 7.032 Å
Tb ×2 at 0.5000 0.1155 0.6807; neighbours 7 Ni at 2.87–2.96 Å, 6 Y at 3.57–3.60 Å, 4 Tb at 3.74–4.17 Å
Y ×2 at 0.0000 0.3843 0.3197; neighbours 7 Ni at 2.87–2.95 Å, 6 Tb at 3.57–3.60 Å, 4 Y at 3.74–4.17 Å
Ni ×2 at 0.5000 0.6248 0.5359; neighbours 2 Ni at 2.55 Å, 3 Tb at 2.87–2.96 Å, 4 Y at 2.89 Å
Ni ×2 at 0.0000 0.8773 0.4637; neighbours 2 Ni at 2.55 Å, 3 Y at 2.87–2.95 Å, 4 Tb at 2.88 Å
Volume 80.1 Å³ per formula unit, formation energy −0.409 eV/atom

---

### Tb2Ni2Zn
Space group Immm (No. 71), 10 atoms in the conventional cell
Cell: a = 4.203 Å, b = 5.387 Å, c = 8.156 Å
Tb ×4 at 0.0000 0.5000 0.7032; neighbours 6 Ni at 2.82–2.95 Å, 4 Zn at 3.16–3.21 Å, 8 Tb at 3.32–4.84 Å
Zn ×2 at 0.5000 0.5000 0.0000; neighbours 4 Ni at 2.55 Å, 8 Tb at 3.16–3.21 Å
Ni ×4 at 0.5000 0.2688 0.5000; neighbours 2 Ni at 2.49–2.90 Å, 2 Zn at 2.55 Å, 6 Tb at 2.82–2.95 Å
Volume 92.3 Å³ per formula unit, formation energy −0.438 eV/atom

---

### TbNiZn
Space group P-62m (No. 189), 9 atoms in the conventional cell
Cell: a = 6.991 Å, c = 3.786 Å
Tb ×3 at 0.0000 0.5886 0.0000; neighbours 5 Ni at 2.84–2.88 Å, 6 Zn at 3.08–3.14 Å, 6 Tb at 3.66–3.79 Å
Zn ×3 at 0.2411 0.0000 0.5000; neighbours 4 Ni at 2.53–2.71 Å, 2 Zn at 2.92 Å, 6 Tb at 3.08–3.14 Å
Ni ×1 at 0.0000 0.0000 0.0000; neighbours 6 Zn at 2.53 Å, 3 Tb at 2.88 Å
Ni ×2 at 0.6667 0.3333 0.5000; neighbours 3 Zn at 2.71 Å, 6 Tb at 2.84 Å
Volume 53.4 Å³ per formula unit, formation energy −0.444 eV/atom